# Relaxed crystal structure (calculated, ±0.03 eV/atom)

Cu3Mn4BiO12
Space group Im-3 (No. 204), 40 atoms in the conventional cell
Cell: a = 7.257 Å
Mn ×8 at 0.2500 0.7500 0.7500; neighbours 6 O at 1.92 Å
Cu ×6 at 0.5000 0.0000 0.5000; neighbours 4 O at 1.95 Å
Bi ×2 at 0.5000 0.5000 0.5000; neighbours 12 O at 2.55 Å
O ×24 at 0.8185 0.0000 0.3015; neighbours 2 Mn at 1.92 Å, 1 Cu at 1.95 Å, 1 Bi at 2.55 Å
Volume 191.1 Å³ per formula unit, formation energy -1.497 eV/atom
Same arrangement of atoms: NaCu3Ru4O12, Cu3LaMn4O12, Cu3Mn4ThO12, Cu3TbMn4O12

---

# Relaxed crystal structure (±0.7 kcal/mol per atom)

### Sr2Cu2NdBi2O8
Space group C2/m (No. 12), 30 atoms in the conventional cell
Cell: a = 30.090 Å, b = 3.818 Å, c = 3.837 Å, β = 94.80 °
Sr ×4 at 0.1146 0.0000 0.5734; neighbours 9 O at 2.58–2.81 Å
Nd ×2 at 0.0000 0.0000 0.5000; neighbours 8 O at 2.45 Å
Cu ×4 at 0.4450 0.0000 0.9645; neighbours 5 O at 1.91–2.40 Å
Bi ×4 at 0.2960 0.0000 0.8060; neighbours 3 O at 2.08–2.25 Å
O ×4 at 0.0511 0.0000 0.0337; neighbours 2 Cu at 1.91 Å, 2 Nd at 2.46 Å, 2 Sr at 2.70 Å
O ×4 at 0.0514 0.5000 0.5331; neighbours 2 Cu at 1.92 Å, 2 Nd at 2.45 Å, 2 Sr at 2.69 Å
O ×4 at 0.1989 0.0000 0.4968; neighbours 2 Bi at 2.25 Å, 1 Sr at 2.58 Å
O ×4 at 0.3648 0.0000 0.9250; neighbours 1 Bi at 2.08 Å, 1 Cu at 2.40 Å, 4 Sr at 2.74–2.81 Å
Volume 219.6 Å³ per formula unit, formation energy -696 kcal/mol